Relaxed crystal structure (calculated, ±0.05 eV/atom)

NaLi3
Space group I4/mmm (No. 139), 8 atoms in the conventional cell
Cell: a = 4.620 Å, c = 9.265 Å
Na ×2; neighbours 12 Li at 3.27 Å
Li ×4; neighbours 4 Na at 3.27 Å
Li ×2; neighbours 4 Na at 3.27 Å
Volume 98.9 Å³ per formula unit, formation energy 0.043 eV/atom
Same arrangement of atoms: Co3I, MgGe3

* * *

Relaxed crystal structures (±0.7 kcal/mol per atom)

### Na4LiNi5O10
Space group C2/m (No. 12), 40 atoms in the conventional cell
Cell: a = 22.193 Å, b = 2.814 Å, c = 6.109 Å, β = 95.84 °
Na ×4; neighbours 6 O at 2.26–2.33 Å
Na ×4; neighbours 6 O at 2.28–2.36 Å
Li ×2; neighbours 6 O at 2.19–2.25 Å
Ni ×4; neighbours 6 O at 1.89–2.24 Å
Ni ×2; neighbours 6 O at 1.92–2.12 Å
Ni ×4; neighbours 6 O at 1.89–2.17 Å
O ×4; neighbours 3 Ni at 1.89–2.15 Å, 3 Na at 2.28–2.33 Å
O ×4; neighbours 3 Ni at 1.92–2.10 Å, 2 Li at 2.25 Å, 1 Na at 2.26 Å
O ×4; neighbours 3 Ni at 1.89–2.24 Å, 1 Li at 2.19 Å, 2 Na at 2.26 Å
O ×4; neighbours 3 Ni at 1.90–2.12 Å, 3 Na at 2.29–2.32 Å
O ×4; neighbours 3 Ni at 1.89–2.17 Å, 3 Na at 2.28–2.36 Å
Volume 189.8 Å³ per formula unit, formation energy −655 kcal/mol

---

### NaLiO3
Space group P1 (No. 1), 5 atoms in the conventional cell
Cell: a = 3.719 Å, b = 3.992 Å, c = 4.636 Å, α = 108.71 °, β = 90.07 °, γ = 114.12 °
Na ×1; neighbours 8 O at 2.25–2.86 Å
Li ×1; neighbours 4 O at 1.94–2.11 Å
O ×1; neighbours 2 O at 1.45 Å, 1 Li at 2.11 Å, 3 Na at 2.34–2.86 Å
O ×1; neighbours 1 O at 1.45 Å, 1 Li at 1.94 Å, 3 Na at 2.25–2.38 Å
O ×1; neighbours 1 O at 1.45 Å, 2 Li at 1.98 Å, 2 Na at 2.38 Å
Volume 58.8 Å³ per formula unit, formation energy −127 kcal/mol